# G6Ni16Ge7, G = Ti, Zr and Hf, space group Fm-3m (No. 225) (calculated, from a machine-learned potential, ±0.05 eV per atom)

| compound | a (Å) | volume per formula unit (Å³) | G–Ni distance (Å) | formation energy (eV per formula unit) |
| --- | --- | --- | --- | --- |
| Ti6Ni16Ge7 | 11.334 | 364.0 | 2.69 | -15.62 |
| Zr6Ni16Ge7 | 11.582 | 388.4 | 2.80 | -19.10 |
| Hf6Ni16Ge7 | 11.526 | 382.8 | 2.78 | -19.02 |


# Crystal structures (±0.05 eV/atom)

Ni6Ge2P
Space group P-62m (No. 189), 9 atoms in the conventional cell
Cell: a = 6.125 Å, c = 3.197 Å
Ni ×3 at 0.7480 0.0000 0.0000; neighbours 2 P at 2.22 Å, 2 Ge at 2.33 Å, 8 Ni at 2.62–2.73 Å
Ni ×3 at 0.3866 0.0000 0.5000; neighbours 1 P at 2.37 Å, 4 Ge at 2.48 Å, 6 Ni at 2.62–2.73 Å
Ge ×2 at 0.3333 0.6667 0.0000; neighbours 9 Ni at 2.33–2.48 Å
P ×1 at 0.0000 0.0000 0.5000; neighbours 9 Ni at 2.22–2.37 Å
Volume 103.9 Å³ per formula unit, formation energy −0.455 eV/atom

KAg3Te2
Space group C2 (No. 5), 24 atoms in the conventional cell
Cell: a = 16.438 Å, b = 4.702 Å, c = 10.124 Å, β = 125.02 °
K ×4 at 0.3719 0.5095 0.2983; neighbours 7 Te at 3.44–3.82 Å, 6 Ag at 3.57–4.19 Å, 3 K at 3.83–4.70 Å
Ag ×4 at 0.7741 0.8684 0.5948; neighbours 3 Ag at 2.76–2.84 Å, 3 Te at 2.77–2.88 Å, 2 K at 3.57–4.19 Å
Ag ×4 at 0.9206 0.5311 0.0347; neighbours 3 Te at 2.72–2.92 Å, 5 Ag at 2.77–3.50 Å, 3 K at 3.91–4.03 Å
Ag ×4 at 0.9641 0.0453 0.8325; neighbours 6 Ag at 2.76–3.50 Å, 4 Te at 2.88–3.08 Å, 1 K at 3.63 Å
Te ×4 at 0.0768 0.5213 0.3797; neighbours 5 Ag at 2.77–3.08 Å, 4 K at 3.67–3.82 Å
Te ×4 at 0.8181 0.0237 0.9048; neighbours 5 Ag at 2.72–3.00 Å, 3 K at 3.44–3.55 Å
Volume 160.2 Å³ per formula unit, formation energy −0.423 eV/atom


# Polymorphs of NiGeN2 (±3 kJ/mol)

a) Pbca, 44.9 Å³ per formula unit, energy above the lowest 70.7 kJ/mol; a = 5.162 Å, b = 10.490 Å, c = 13.281 Å
   Ni (0.207, 0.969, 0.438): 4 N at 1.98–2.06 Å
   Ni (0.321, 0.290, 0.306): 4 N at 2.03–2.09 Å
   Ge (0.177, 0.033, 0.187): 4 N at 1.84 Å
   Ge (0.302, 0.286, 0.062): 4 N at 1.85–1.87 Å
   N (0.155, 0.471, 0.298): 2 Ge at 1.84 Å, 2 Ni at 1.98–2.09 Å
   N (0.161, 0.283, 0.446): 2 Ge at 1.85 Å, 2 Ni at 2.05–2.06 Å
   N (0.188, 0.454, 0.073): 2 Ge at 1.85–1.87 Å, 2 Ni at 1.98–2.05 Å
   N (0.179, 0.208, 0.178): 2 Ge at 1.84–1.86 Å, 2 Ni at 2.03 Å

b) P4_2/mmc, 41.8 Å³ per formula unit, energy above the lowest 0.0 kJ/mol; a = 2.997 Å, c = 9.313 Å
   Ni (0.500, 0.500, 0.500): 4 N at 1.95 Å
   Ge (0.000, 0.000, 0.750): 4 N at 1.85 Å
   N (0.500, 0.000, 0.366): 2 Ge at 1.85 Å, 2 Ni at 1.95 Å

c) Pna2_1, 44.4 Å³ per formula unit, energy above the lowest 51.9 kJ/mol; a = 5.285 Å, b = 6.663 Å, c = 5.041 Å
   Ni (0.566, 0.875, 0.987): 4 N at 2.01–2.05 Å
   Ge (0.576, 0.375, 0.997): 4 N at 1.84–1.86 Å
   N (0.566, 0.393, 0.365): 2 Ge at 1.84–1.86 Å, 2 Ni at 2.01–2.04 Å
   N (0.589, 0.856, 0.391): 2 Ge at 1.85 Å, 2 Ni at 2.03–2.05 Å


# MNiGe3, M = Gd, Tb, Dy, Ho, Er and Lu, space group Cmmm (No. 65) (±0.05 eV/atom)

| compound | a (Å) | b (Å) | c (Å) | volume per formula unit (Å³) | M–Ge distance (Å) | formation energy from the elements (eV/atom) |
| --- | --- | --- | --- | --- | --- | --- |
| GdNiGe3 | 4.065 | 21.490 | 4.077 | 89.0 | 3.06 | -0.657 |
| TbNiGe3 | 4.056 | 21.449 | 4.056 | 88.2 | 3.05 | -0.652 |
| DyNiGe3 | 4.053 | 21.433 | 4.046 | 87.9 | 3.05 | -0.646 |
| HoNiGe3 | 4.047 | 21.403 | 4.037 | 87.4 | 3.04 | -0.638 |
| ErNiGe3 | 4.041 | 21.376 | 4.026 | 86.9 | 3.04 | -0.627 |
| LuNiGe3 | 4.023 | 21.305 | 3.991 | 85.5 | 3.02 | -0.570 |


# Crystal structures (±0.05 eV per atom)

### Y3NiGe2
Space group Pnma (No. 62), 24 atoms in the conventional cell
Cell: a = 11.300 Å, b = 4.154 Å, c = 11.234 Å
Y ×4 at 0.0560 0.2500 0.3727
Y ×4 at 0.2177 0.2500 0.6970
Y ×4 at 0.3803 0.2500 0.4408
Ni ×4 at 0.1298 0.2500 0.1319
Ge ×4 at 0.4796 0.2500 0.6859
Ge ×4 at 0.3073 0.2500 0.0022
Volume 131.8 Å³ per formula unit, formation energy -5.38 eV per formula unit

---

### YNi2Ge2
Space group I4/mmm (No. 139), 10 atoms in the conventional cell
Cell: a = 4.017 Å, c = 9.814 Å
Y ×2 at 0.0000 0.0000 0.0000
Ni ×4 at 0.5000 0.0000 0.2500
Ge ×4 at 0.5000 0.5000 0.1273
Volume 79.2 Å³ per formula unit, formation energy -3.86 eV per formula unit
Same arrangement of atoms: SmCo2P2, LaPt2Ge2, EuRu2Si2, ThOs2Ge2

---

### YNiGe2
Space group Cmcm (No. 63), 16 atoms in the conventional cell
Cell: a = 4.055 Å, b = 16.742 Å, c = 4.085 Å
Y ×4 at 0.0000 0.6075 0.7500
Ni ×4 at 0.0000 0.8219 0.7500
Ge ×4 at 0.0000 0.9580 0.7500
Ge ×4 at 0.5000 0.7492 0.7500
Volume 69.3 Å³ per formula unit, formation energy -3.13 eV per formula unit

---

### Y2NiGe3
Space group Pmm2 (No. 25), 6 atoms in the conventional cell
Cell: a = 3.990 Å, b = 4.153 Å, c = 7.013 Å
Y ×1 at 0.0000 0.5000 0.0049
Y ×1 at 0.0000 0.0000 0.5000
Ni ×1 at 0.5000 0.5000 0.3230
Ge ×1 at 0.5000 0.0000 0.8378
Ge ×1 at 0.5000 0.0000 0.1877
Ge ×1 at 0.5000 0.5000 0.6465
Volume 116.2 Å³ per formula unit, formation energy -4.79 eV per formula unit

---

### Y3Ni11Ge4
Space group P6_3/mmc (No. 194), 36 atoms in the conventional cell
Cell: a = 8.276 Å, c = 8.523 Å
Y ×6 at 0.1959 0.3917 0.2500
Ni ×12 at 0.1572 0.3144 0.5948
Ni ×6 at 0.5656 0.1311 0.2500
Ni ×4 at 0.3333 0.6667 0.9925
Ge ×6 at 0.5000 0.0000 0.0000
Ge ×2 at 0.0000 0.0000 0.2500
Volume 252.8 Å³ per formula unit, formation energy -8.72 eV per formula unit
Same arrangement of atoms: Yb3Cu11Si4, Dy3Cu11Si4, Tb3Ni11Ge4, Tm3Ni11Ge4

---

### YNiGe
Space group Pnma (No. 62), 12 atoms in the conventional cell
Cell: a = 6.886 Å, b = 4.213 Å, c = 7.252 Å
Y ×4 at 0.0065 0.2500 0.7069
Ni ×4 at 0.8092 0.2500 0.0806
Ge ×4 at 0.1988 0.2500 0.0891
Volume 52.6 Å³ per formula unit, formation energy -2.67 eV per formula unit

---

### Ni2ZnGe
Space group Fm-3m (No. 225), 16 atoms in the conventional cell
Cell: a = 5.761 Å
Zn ×4 at 0.5000 0.0000 0.0000
Ni ×8 at 0.2500 0.2500 0.7500
Ge ×4 at 0.5000 0.5000 0.0000
Volume 47.8 Å³ per formula unit, formation energy -1.17 eV per formula unit
Same arrangement of atoms: GdLuAg2, CrCu2Si, MgLuCd2, Pd2ZnIn

---

### Ni2Zn3Ge
Space group Fd-3m (No. 227), 96 atoms in the conventional cell, origin choice 2
Cell: a = 10.813 Å
Zn ×48 at 0.8750 0.5599 0.8750
Ni ×32 at 0.2131 0.7131 0.7131
Ge ×16 at 0.0000 0.5000 0.5000
Volume 79.0 Å³ per formula unit, formation energy -1.58 eV per formula unit
Same arrangement of atoms: Mn3Ni2Si, Hf3Au2Al, Ta3Ni2Si, Nb3Ni2Si


# Polymorphs of Ni7Ge4 (±7 kJ/mol)

1) P-6m2, 134.4 Å³ per formula unit, relative energy 17.9 kJ/mol; a = 3.947 Å, c = 9.958 Å
   Ni (0.333, 0.667, 0.873): 8 Ni at 2.51–2.61 Å, 6 Ge at 2.61–2.63 Å
   Ni (0.333, 0.667, 0.379): 5 Ni at 2.41–2.59 Å, 6 Ge at 2.58 Å
   Ni (0.000, 0.000, 0.000): 5 Ge at 2.28–2.57 Å, 6 Ni at 2.61 Å
   Ni (0.667, 0.333, 0.745): 5 Ge at 2.28–2.53 Å, 6 Ni at 2.59–2.61 Å
   Ge (0.000, 0.000, 0.742): 10 Ni at 2.28–2.63 Å
   Ge (0.667, 0.333, 0.500): 8 Ni at 2.44–2.58 Å
   Ge (0.667, 0.333, 0.000): 11 Ni at 2.28–2.61 Å
2) Imm2, 133.5 Å³ per formula unit, relative energy 0.0 kJ/mol; a = 3.924 Å, b = 9.983 Å, c = 6.813 Å
   Ni (0.500, 0.378, 0.493): 7 Ni at 2.44–2.66 Å, 6 Ge at 2.57–2.79 Å
   Ni (0.500, 0.875, 0.503): 6 Ge at 2.47–2.62 Å, 6 Ni at 2.49–2.62 Å
   Ni (0.000, 0.500, 0.666): 5 Ge at 2.37–2.50 Å, 6 Ni at 2.59–2.61 Å
   Ni (0.000, 0.746, 0.333): 5 Ge at 2.27–2.54 Å, 6 Ni at 2.55–2.66 Å
   Ge (0.500, 0.750, 0.166): 10 Ni at 2.27–2.62 Å
   Ge (0.000, 0.500, 0.317): 9 Ni at 2.38–2.61 Å
   Ge (0.000, 0.000, 0.361): 10 Ni at 2.37–2.79 Å


# Crystal structures (±5 kJ/mol per atom)

NiGe3
Space group P1 (No. 1), 4 atoms in the conventional cell
Cell: a = 3.885 Å, b = 4.098 Å, c = 4.636 Å, α = 111.86 °, β = 91.94 °, γ = 104.76 °
Ni ×1 at 0.0709 0.0707 0.2056; neighbours 7 Ge at 2.36–2.64 Å
Ge ×1 at 0.6773 0.3912 0.0793; neighbours 3 Ni at 2.44–2.64 Å, 5 Ge at 2.60–2.87 Å
Ge ×1 at 0.2039 0.5590 0.7488; neighbours 2 Ni at 2.50–2.54 Å, 4 Ge at 2.66–2.87 Å
Ge ×1 at 0.5479 0.9791 0.4663; neighbours 2 Ni at 2.36–2.42 Å, 5 Ge at 2.60–2.87 Å
Volume 65.6 Å³ per formula unit, formation energy 54 kJ/mol

NiGe2
Space group Cmce (No. 64), 24 atoms in the conventional cell
Cell: a = 10.771 Å, b = 5.740 Å, c = 5.731 Å
Ni ×8 at 0.6157 0.0000 0.0000; neighbours 8 Ge at 2.48–2.51 Å, 1 Ni at 2.49 Å
Ge ×8 at 0.5000 0.8458 0.6556; neighbours 4 Ni at 2.50 Å, 3 Ge at 2.51–2.80 Å
Ge ×8 at 0.7500 0.7530 0.7500; neighbours 4 Ni at 2.48–2.50 Å, 6 Ge at 2.80–2.87 Å
Volume 44.3 Å³ per formula unit, formation energy -44 kJ/mol

Ni5Ge2
Space group P6_3cm (No. 185), 42 atoms in the conventional cell
Cell: a = 6.773 Å, c = 12.258 Å
Ni ×2 at 0.0000 0.0000 0.0726; neighbours 4 Ge at 2.39–2.52 Å, 9 Ni at 2.52–2.82 Å
Ni ×4 at 0.3333 0.6667 0.9342; neighbours 4 Ge at 2.42–2.61 Å, 9 Ni at 2.51–2.93 Å
Ni ×6 at 0.0000 0.2765 0.9005; neighbours 4 Ge at 2.40–2.95 Å, 8 Ni at 2.49–2.82 Å
Ni ×6 at 0.0000 0.6278 0.8069; neighbours 4 Ge at 2.38–2.54 Å, 9 Ni at 2.54–2.70 Å
Ni ×6 at 0.0000 0.3074 0.6956; neighbours 4 Ge at 2.32–2.38 Å, 8 Ni at 2.50–2.70 Å
Ni ×6 at 0.0000 0.6302 0.5967; neighbours 5 Ge at 2.35–2.64 Å, 8 Ni at 2.49–2.93 Å
Ge ×2 at 0.0000 0.0000 0.7785; neighbours 10 Ni at 2.32–2.54 Å
Ge ×4 at 0.3333 0.6667 0.7213; neighbours 10 Ni at 2.37–2.63 Å
Ge ×6 at 0.0000 0.6718 0.0020; neighbours 11 Ni at 2.35–2.95 Å
Volume 81.2 Å³ per formula unit, formation energy -224 kJ/mol
Same arrangement of atoms: Pd5Sb2

Ni7Ge4
Space group Imm2 (No. 44), 22 atoms in the conventional cell
Cell: a = 3.924 Å, b = 9.983 Å, c = 6.813 Å
Ni ×4 at 0.5000 0.3777 0.4931; neighbours 7 Ni at 2.44–2.66 Å, 6 Ge at 2.57–2.79 Å
Ni ×4 at 0.5000 0.8754 0.5034; neighbours 6 Ge at 2.47–2.62 Å, 6 Ni at 2.49–2.62 Å
Ni ×2 at 0.0000 0.5000 0.6659; neighbours 5 Ge at 2.37–2.50 Å, 6 Ni at 2.59–2.61 Å
Ni ×4 at 0.0000 0.7462 0.3327; neighbours 5 Ge at 2.27–2.54 Å, 6 Ni at 2.55–2.66 Å
Ge ×4 at 0.5000 0.7496 0.1658; neighbours 10 Ni at 2.27–2.62 Å
Ge ×2 at 0.0000 0.5000 0.3166; neighbours 9 Ni at 2.38–2.61 Å
Ge ×2 at 0.0000 0.0000 0.3612; neighbours 10 Ni at 2.37–2.79 Å
Volume 133.5 Å³ per formula unit, formation energy -354 kJ/mol


# Z3Ni11Ge4, Z = Tb, Dy, Tm and Lu, space group P6_3/mmc (No. 194) (±0.05 eV per atom)

compound: Tb3Ni11Ge4, Dy3Ni11Ge4, Tm3Ni11Ge4, Lu3Ni11Ge4
a (Å): 8.281, 8.257, 8.207, 8.180
c (Å): 8.537, 8.521, 8.485, 8.465
volume per formula unit (Å³): 253.5, 251.5, 247.4, 245.3
formation energy from the elements (eV per formula unit): −8.45, −8.68, −8.95, −9.07


# Crystal structure (±0.03 eV per atom)

Li2NiGe3O8
Space group P4_332 (No. 212), 56 atoms in the conventional cell
Cell: a = 8.144 Å
Li ×8 at 0.0032 0.0032 0.0032; neighbours 4 O at 1.94 Å
Ni ×4 at 0.6250 0.6250 0.6250; neighbours 6 O at 2.07 Å
Ge ×12 at 0.3777 0.8723 0.1250; neighbours 6 O at 1.86–1.94 Å, 4 Ge at 2.86 Å
O ×8 at 0.1156 0.6156 0.8844; neighbours 1 Li at 1.94 Å, 3 Ge at 1.94 Å
O ×24 at 0.1499 0.8562 0.1232; neighbours 2 Ge at 1.86–1.89 Å, 1 Li at 1.95 Å, 1 Ni at 2.07 Å
Volume 135.1 Å³ per formula unit, formation energy -28.72 eV per formula unit


# Lowest-energy products of mixtures of solids, 0 K

GeO2 + ZrO2 ⟶ ZrGeO4   -0.19 ± 0.1 eV
AuBr3 + Ce ⟶ Au + CeBr3   -8.56 ± 0.1 eV
ZnSe + Be ⟶ Zn + BeSe   -0.26 ± 0.12 eV
RbI + Pr: no products of lower energy found
3 PbI2 + 2 Pr ⟶ 3 Pb + 2 PrI3   -6.90 ± 0.2 eV
5 Ga2O3 + 6 Ta ⟶ 10 Ga + 3 Ta2O5   -7.49 ± 0.6 eV
Rb2Se + 2 Na ⟶ 2 Rb + Na2Se   -0.06 ± 0.19 eV
Hg2Cl2 + Ni ⟶ 2 Hg + NiCl2   -0.51 ± 0.1 eV
TlCl + TbCl3: no products of lower energy found
OsO2 + Mo ⟶ Os + MoO2   -3.14 ± 0.08 eV